# BaAgBi polymorphs (calculated, from a machine-learned potential, ±0.5 kcal/mol)

1) P6_3/mmc, 95.8 Å³ per formula unit, energy above the lowest 0.0 kcal/mol; a = 4.929 Å, c = 9.105 Å
   Ba (0.000, 0.000, 0.000): 6 Bi at 3.64 Å, 6 Ag at 3.64 Å, 8 Ba at 4.55–4.93 Å
   Ag (0.667, 0.333, 0.750): 3 Bi at 2.85 Å, 6 Ba at 3.64 Å
   Bi (0.667, 0.333, 0.250): 3 Ag at 2.85 Å, 6 Ba at 3.64 Å

2) P6_3/mmc, 97.9 Å³ per formula unit, energy above the lowest 27.6 kcal/mol; a = 5.733 Å, c = 6.881 Å
   Ba (0.667, 0.333, 0.750): 5 Bi at 3.31–3.44 Å, 6 Ag at 3.73 Å, 6 Ba at 4.77 Å
   Ag (0.000, 0.000, 0.500): 2 Ag at 3.44 Å, 6 Ba at 3.73 Å
   Bi (0.667, 0.333, 0.250): 5 Ba at 3.31–3.44 Å

# Crystal structure (±0.03 eV per atom)

AgBiO2
Space group P2_1/m (No. 11), 8 atoms in the conventional cell
Cell: a = 6.620 Å, b = 3.506 Å, c = 6.782 Å, β = 116.85 °
Ag ×2 at 0.5257 0.7500 0.6810; neighbours 2 O at 2.06 Å
Bi ×2 at 0.0562 0.2500 0.7575; neighbours 6 O at 2.12–2.82 Å
O ×2 at 0.8723 0.7500 0.7992; neighbours 1 Ag at 2.06 Å, 3 Bi at 2.22–2.82 Å
O ×2 at 0.8177 0.2500 0.4193; neighbours 1 Ag at 2.06 Å, 3 Bi at 2.12–2.47 Å
Volume 70.2 Å³ per formula unit, formation energy -3.09 eV per formula unit

# Ag2BiO3 polymorphs (±4 kJ/mol)

A) Pnn2, 89.6 Å³ per formula unit, energy above the lowest 0.2 kJ/mol
   Ag: 2 to 3 O at 2.12–2.26 Å
   Bi: 6 O at 2.06–2.34 Å
   O: 2 Bi at 2.06–2.34 Å, 1 to 2 Ag at 2.12–2.26 Å
B) Pc, 89.3 Å³ per formula unit, energy above the lowest 0.0 kJ/mol
   Ag: 2 to 3 O at 2.08–2.62 Å
   Bi: 6 O at 2.06–2.40 Å
   O: 2 Bi at 2.06–2.40 Å, 1 to 2 Ag at 2.08–2.62 Å

# AgBiSe2 polymorphs (±3 kJ/mol)

a) Pm, 100.6 Å³ per formula unit, energy above the lowest 26.2 kJ/mol; a = 4.085 Å, b = 4.081 Å, c = 6.032 Å, β = 90.3 °
   Ag (0.988, 0.000, 0.023): 6 Se at 2.71–3.33 Å
   Bi (0.502, 0.500, 0.536): 6 Se at 2.61–3.42 Å
   Se (0.013, 0.000, 0.472): 2 Ag at 2.71–3.33 Å, 4 Bi at 2.88–2.95 Å
   Se (0.497, 0.500, 0.969): 2 Bi at 2.61–3.42 Å, 4 Ag at 2.88–2.93 Å
b) R-3m, 96.0 Å³ per formula unit, energy above the lowest 0.0 kJ/mol; a = 4.132 Å, c = 19.469 Å
   Ag (0.000, 0.000, 0.000): 6 Se at 2.83 Å
   Bi (0.667, 0.333, 0.833): 6 Se at 2.95 Å
   Se (0.333, 0.667, 0.922): 3 Ag at 2.83 Å, 3 Bi at 2.95 Å
c) I4_1/amd, 96.7 Å³ per formula unit, energy above the lowest 14.1 kJ/mol; a = 5.775 Å, c = 11.594 Å; origin choice 2
   Ag (0.000, 0.250, 0.875): 6 Se at 2.87–2.89 Å
   Bi (0.500, 0.750, 0.875): 6 Se at 2.89–2.93 Å
   Se (0.000, 0.250, 0.122): 3 Ag at 2.87–2.89 Å, 3 Bi at 2.89–2.93 Å

# AgBiS2 polymorphs

a) P1, 90.3 Å³ per formula unit, energy above the lowest 19.5 kJ/mol; a = 3.943 Å, b = 3.967 Å, c = 5.775 Å, α = 89.0 °, β = 89.8 °, γ = 89.9 °
   Ag (0.494, 0.479, 0.973): 6 S at 2.62–3.17 Å
   Bi (0.000, 0.996, 0.467): 6 S at 2.48–3.30 Å
   S (0.999, 0.998, 0.038): 2 Bi at 2.48–3.30 Å, 4 Ag at 2.75–2.89 Å
   S (0.506, 0.528, 0.521): 2 Ag at 2.62–3.17 Å, 4 Bi at 2.71–2.93 Å

b) R-3m, 86.4 Å³ per formula unit, energy above the lowest 0.0 kJ/mol; a = 3.996 Å, c = 18.749 Å
   Ag (0.667, 0.333, 0.833): 6 S at 2.75 Å
   Bi (0.000, 0.000, 0.000): 6 S at 2.82 Å
   S (0.000, 0.000, 0.754): 3 Ag at 2.75 Å, 3 Bi at 2.82 Å

c) Fdd2, 88.5 Å³ per formula unit, energy above the lowest 5.4 kJ/mol; a = 7.918 Å, b = 11.173 Å, c = 8.007 Å
   Ag (0.500, 0.500, 0.775): 6 S at 2.67–2.99 Å
   Bi (0.250, 0.750, 0.008): 6 S at 2.60–3.03 Å
   S (0.513, 0.748, 0.734): 3 Bi at 2.60–3.03 Å, 3 Ag at 2.67–2.99 Å

# K2AgBiE6 (Fm-3m), E = F, Cl and Br (±0.03 eV per atom)

| compound | a (Å) | volume per formula unit (Å³) | shortest distance from E (Å) | formation energy from the elements (eV per formula unit) |
| --- | --- | --- | --- | --- |
| K2AgBiF6 | 9.167 | 192.6 | 2.22 | -22.77 |
| K2AgBiCl6 | 10.604 | 298.1 | 2.64 | -14.06 |
| K2AgBiBr6 | 11.125 | 344.2 | 2.75 | -11.22 |

# AgBiO2 polymorphs (±3 kJ/mol)

1) P6_3/mmc, 72.5 Å³ per formula unit, relative energy 38.5 kJ/mol
   Ag: 2 O at 2.05 Å
   Bi: 6 O at 2.38 Å
   O: 1 Ag at 2.05 Å, 3 Bi at 2.38 Å

2) C2/m, 72.7 Å³ per formula unit, relative energy 12.4 kJ/mol
   Ag: 2 O at 2.06 Å
   Ag: 2 O at 2.05 Å
   Bi: 5 O at 2.10–2.45 Å
   O: 1 Ag at 2.05 Å, 3 Bi at 2.10–2.45 Å
   O: 1 Ag at 2.06 Å, 2 Bi at 2.23 Å

3) R-3m, 72.5 Å³ per formula unit, relative energy 38.5 kJ/mol
   Ag: 2 O at 2.05 Å
   Bi: 6 O at 2.38 Å
   O: 1 Ag at 2.05 Å, 3 Bi at 2.38 Å

4) P2_1/m, 67.0 Å³ per formula unit, relative energy 4.8 kJ/mol
   Ag: 2 O at 2.08–2.09 Å
   Bi: 5 O at 2.08–2.49 Å
   O: 1 Ag at 2.08 Å, 2 Bi at 2.20 Å
   O: 3 Bi at 2.08–2.49 Å, 1 Ag at 2.09 Å

5) P2_1/m, 70.2 Å³ per formula unit, relative energy 0.0 kJ/mol
   Ag: 2 O at 2.06 Å
   Bi: 6 O at 2.12–2.82 Å
   O: 1 Ag at 2.06 Å, 3 Bi at 2.22–2.82 Å
   O: 1 Ag at 2.06 Å, 3 Bi at 2.12–2.47 Å

# Crystal structures (±0.05 eV per atom)

Ag2CO3
Space group P31c (No. 159), 36 atoms in the conventional cell
Cell: a = 9.116 Å, c = 6.370 Å
Ag ×6; neighbours 5 O at 2.30–2.55 Å
Ag ×6; neighbours 4 O at 2.18–2.64 Å
C ×2; neighbours 3 O at 1.28 Å
C ×2; neighbours 3 O at 1.29 Å
C ×2; neighbours 3 O at 1.28 Å
O ×6; neighbours 1 C at 1.28 Å, 3 Ag at 2.24–2.64 Å
O ×6; neighbours 1 C at 1.28 Å, 3 Ag at 2.18–2.50 Å
O ×6; neighbours 1 C at 1.29 Å, 3 Ag at 2.35–2.55 Å
Volume 76.4 Å³ per formula unit, formation energy -5.19 eV per formula unit

LaFeSi2
Space group Cmcm (No. 63), 16 atoms in the conventional cell
Cell: a = 4.164 Å, b = 17.072 Å, c = 4.059 Å
La ×4; neighbours 11 Si at 3.13–3.52 Å, 4 Fe at 3.19–3.22 Å, 6 La at 4.06–4.16 Å
Fe ×4; neighbours 4 Si at 2.29–2.34 Å, 4 Fe at 2.91 Å, 4 La at 3.19–3.22 Å
Si ×4; neighbours 4 Fe at 2.29–2.34 Å, 1 Si at 2.57 Å, 5 La at 3.23–3.52 Å
Si ×4; neighbours 3 Si at 2.40–2.57 Å, 6 La at 3.13–3.21 Å
Volume 72.1 Å³ per formula unit, formation energy -2.54 eV per formula unit

# AgCO2 polymorphs (±7 meV/atom)

a) P2_1/c, 48.2 Å³ per formula unit, relative energy 0 meV/atom; a = 3.370 Å, b = 6.229 Å, c = 9.403 Å, β = 102.3 °
   Ag (0.643, 0.492, 0.156): 4 O at 2.23–2.55 Å
   C (0.096, 0.387, 0.497): 2 O at 1.25 Å, 1 C at 1.55 Å
   O (0.660, 0.827, 0.890): 1 C at 1.25 Å, 2 Ag at 2.23–2.46 Å
   O (0.993, 0.216, 0.881): 1 C at 1.25 Å, 2 Ag at 2.26–2.55 Å
b) P-1, 47.5 Å³ per formula unit, relative energy 4 meV/atom; a = 3.270 Å, b = 5.138 Å, c = 5.961 Å, α = 103.9 °, β = 101.3 °, γ = 92.2 °
   Ag (0.360, 0.345, 0.652): 4 O at 2.20–2.62 Å
   C (0.881, 0.893, 0.889): 2 O at 1.25 Å, 1 C at 1.55 Å
   O (0.307, 0.304, 0.074): 1 C at 1.25 Å, 2 Ag at 2.20–2.61 Å
   O (0.899, 0.937, 0.693): 1 C at 1.25 Å, 2 Ag at 2.20–2.62 Å

# LiAgC2O4 polymorphs

1) P-1, 90.5 Å³ per formula unit, energy above the lowest 16 meV/atom; a = 3.407 Å, b = 5.536 Å, c = 9.702 Å, α = 94.5 °, β = 94.6 °, γ = 95.3 °
   Li (0.897, 0.414, 0.132): 4 O at 1.92–2.01 Å
   Ag (0.557, 0.887, 0.337): 5 O at 2.27–2.61 Å
   C (0.887, 0.932, 0.054): 2 O at 1.25 Å, 1 C at 1.55 Å
   C (0.069, 0.435, 0.433): 2 O at 1.25 Å, 1 C at 1.57 Å
   O (0.238, 0.936, 0.852): 1 C at 1.25 Å, 1 Li at 1.97 Å, 1 Ag at 2.27 Å
   O (0.154, 0.295, 0.963): 1 C at 1.25 Å, 2 Li at 1.94–2.01 Å
   O (0.978, 0.462, 0.678): 1 C at 1.26 Å, 1 Li at 1.92 Å, 2 Ag at 2.52–2.61 Å
   O (0.780, 0.761, 0.555): 1 C at 1.25 Å, 2 Ag at 2.37–2.54 Å
2) P2_1, 84.5 Å³ per formula unit, energy above the lowest 0 meV/atom; a = 3.360 Å, b = 4.856 Å, c = 10.364 Å, β = 92.6 °
   Li (0.195, 0.418, 0.904): 5 O at 1.97–2.41 Å
   Ag (0.906, 0.547, 0.582): 5 O at 2.26–2.73 Å
   C (0.331, 0.444, 0.169): 2 O at 1.24 Å, 1 C at 1.55 Å
   C (0.551, 0.562, 0.292): 2 O at 1.25 Å, 1 C at 1.55 Å
   O (0.835, 0.716, 0.822): 1 C at 1.24 Å, 1 Li at 2.05 Å, 1 Ag at 2.65 Å
   O (0.484, 0.941, 0.602): 1 C at 1.26 Å, 3 Ag at 2.32–2.73 Å
   O (0.660, 0.096, 0.929): 1 C at 1.26 Å, 3 Li at 1.97–2.41 Å
   O (0.249, 0.275, 0.725): 1 C at 1.25 Å, 1 Li at 2.00 Å, 1 Ag at 2.26 Å
3) Pc, 90.8 Å³ per formula unit, energy above the lowest 13 meV/atom; a = 3.452 Å, b = 5.274 Å, c = 9.981 Å, β = 91.1 °
   Li (0.118, 0.185, 0.141): 4 O at 1.94–2.02 Å
   Ag (0.600, 0.343, 0.834): 5 O at 2.28–2.68 Å
   C (0.951, 0.300, 0.564): 2 O at 1.25 Å, 1 C at 1.56 Å
   C (0.142, 0.174, 0.441): 2 O at 1.25 Å, 1 C at 1.56 Å
   O (0.285, 0.039, 0.965): 1 C at 1.25 Å, 1 Li at 2.02 Å, 1 Ag at 2.35 Å
   O (0.934, 0.841, 0.166): 1 C at 1.26 Å, 1 Li at 1.94 Å, 1 Ag at 2.28 Å
   O (0.830, 0.477, 0.058): 1 C at 1.25 Å, 1 Li at 2.01 Å, 1 Ag at 2.45 Å
   O (0.140, 0.708, 0.831): 1 C at 1.25 Å, 1 Li at 1.98 Å, 2 Ag at 2.49–2.68 Å